Lowest-energy products of mixtures of solids, 0 K (calculated, from a machine-learned potential)

AsF3 + MgF2: no products of lower energy found
2 DyF3 + 7 Mg → 2 Mg2Dy + 3 MgF2   -40 ± 30 kJ/mol